# Relaxed crystal structure (computed, from a machine-learned potential, ±0.7 kcal/mol per atom)

### CaEr4Zr4O14
Space group Cm (No. 8), 46 atoms in the conventional cell
Cell: a = 17.771 Å, b = 3.201 Å, c = 9.981 Å, β = 103.67 °
Ca ×2 at 0.2490 0.0000 0.2393; neighbours 8 O at 2.32–3.07 Å
Er ×2 at 0.4068 0.0000 0.1138; neighbours 8 O at 2.28–2.63 Å
Er ×2 at 0.2498 0.0000 0.5668; neighbours 8 O at 2.18–3.02 Å
Er ×2 at 0.5719 0.0000 0.3655; neighbours 8 O at 2.22–3.09 Å
Er ×2 at 0.5710 0.5000 0.0156; neighbours 7 O at 2.20–2.42 Å
Zr ×2 at 0.2310 0.5000 0.9197; neighbours 7 O at 2.15–2.61 Å
Zr ×2 at 0.4139 0.5000 0.4840; neighbours 7 O at 2.02–2.42 Å
Zr ×2 at 0.4066 0.0000 0.8016; neighbours 7 O at 2.11–2.20 Å
Zr ×2 at 0.5799 0.0000 0.6954; neighbours 7 O at 2.06–2.32 Å
O ×2 at 0.6624 0.0000 0.0830; neighbours 1 Zr at 2.25 Å, 2 Er at 2.27 Å, 2 Ca at 2.50 Å
O ×2 at 0.2975 0.5000 0.4126; neighbours 1 Zr at 2.02 Å, 2 Ca at 2.36 Å, 2 Er at 2.50 Å
O ×2 at 0.6873 0.0000 0.6505; neighbours 2 Zr at 2.06–2.61 Å, 3 Er at 2.22–3.09 Å
O ×2 at 0.4525 0.0000 0.6196; neighbours 4 Zr at 2.10–2.21 Å
O ×2 at 0.4310 0.5000 0.9573; neighbours 2 Zr at 2.20 Å, 3 Er at 2.35–2.42 Å
O ×2 at 0.6476 0.5000 0.8446; neighbours 4 Zr at 2.19–2.32 Å, 1 Er at 2.42 Å
O ×2 at 0.3463 0.5000 0.6684; neighbours 3 Zr at 2.19–2.42 Å, 2 Er at 2.39 Å
O ×2 at 0.3027 0.0000 0.8775; neighbours 3 Zr at 2.15 Å, 2 Er at 2.63–3.02 Å
O ×2 at 0.5283 0.0000 0.8659; neighbours 2 Zr at 2.11 Å, 2 Er at 2.20 Å
O ×2 at 0.3157 0.5000 0.1162; neighbours 1 Zr at 2.17 Å, 2 Er at 2.28 Å, 2 Ca at 2.48 Å
O ×2 at 0.5148 0.5000 0.2013; neighbours 5 Er at 2.30–2.49 Å
O ×2 at 0.6600 0.5000 0.3757; neighbours 3 Er at 2.18–2.22 Å, 1 Ca at 2.32 Å
O ×2 at 0.4253 0.0000 0.3502; neighbours 2 Zr at 2.12 Å, 2 Er at 2.30–2.57 Å, 1 Ca at 3.07 Å
O ×2 at 0.5476 0.5000 0.5253; neighbours 3 Zr at 2.30 Å, 2 Er at 2.37 Å
Volume 275.8 Å³ per formula unit, formation energy -1931 kcal/mol


# Relaxed crystal structures (±0.05 eV/atom)

CaErRh2
Space group Fm-3m (No. 225), 16 atoms in the conventional cell
Cell: a = 6.729 Å
Ca ×4 at 0.5000 0.0000 0.5000; neighbours 8 Rh at 2.91 Å, 6 Er at 3.36 Å
Er ×4 at 0.5000 0.5000 0.5000; neighbours 8 Rh at 2.91 Å, 6 Ca at 3.36 Å
Rh ×8 at 0.2500 0.2500 0.7500; neighbours 4 Er at 2.91 Å, 4 Ca at 2.91 Å, 6 Rh at 3.36 Å
Volume 76.2 Å³ per formula unit, formation energy -0.565 eV/atom

Ca3Er2Sn3S12
Space group Amm2 (No. 38), 40 atoms in the conventional cell
Cell: a = 3.843 Å, b = 19.820 Å, c = 11.363 Å
Ca ×4 at 0.0000 0.3336 0.9998; neighbours 9 S at 2.88–3.48 Å
Ca ×2 at 0.0000 0.0000 0.7145; neighbours 7 S at 2.80–2.90 Å
Er ×4 at 0.0000 0.3576 0.6404; neighbours 7 S at 2.74–2.84 Å
Sn ×2 at 0.5000 0.0000 0.3252; neighbours 6 S at 2.49–2.62 Å
Sn ×4 at 0.5000 0.1647 0.8345; neighbours 6 S at 2.46–2.60 Å
S ×2 at 0.0000 0.0000 0.1685; neighbours 2 Sn at 2.62 Å, 2 Er at 2.84 Å
S ×4 at 0.0000 0.0899 0.9157; neighbours 2 Sn at 2.60 Å, 1 Er at 2.76 Å, 1 Ca at 2.90 Å
S ×2 at 0.0000 0.5000 0.9681; neighbours 2 Sn at 2.52 Å, 3 Ca at 2.80–3.32 Å
S ×4 at 0.0000 0.2422 0.7759; neighbours 2 Sn at 2.55 Å, 1 Er at 2.76 Å, 2 Ca at 3.12–3.48 Å
S ×4 at 0.5000 0.3746 0.8112; neighbours 1 Sn at 2.49 Å, 2 Er at 2.75 Å, 2 Ca at 2.99 Å
S ×4 at 0.5000 0.2207 0.0354; neighbours 1 Sn at 2.54 Å, 2 Er at 2.74 Å, 2 Ca at 2.98 Å
S ×4 at 0.5000 0.3994 0.1489; neighbours 1 Sn at 2.46 Å, 4 Ca at 2.87 Å
Volume 432.8 Å³ per formula unit, formation energy -1.572 eV/atom

Ca3Eu
Space group P6_3/mmc (No. 194), 8 atoms in the conventional cell
Cell: a = 7.959 Å, c = 6.515 Å
Ca ×6 at 0.3319 0.1660 0.7500; neighbours 8 Ca at 3.96–4.00 Å, 4 Eu at 3.98 Å
Eu ×2 at 0.6667 0.3333 0.2500; neighbours 12 Ca at 3.98 Å
Volume 178.7 Å³ per formula unit, formation energy 0.018 eV/atom

CaEu3
Space group P6_3/mmc (No. 194), 8 atoms in the conventional cell
Cell: a = 8.108 Å, c = 6.583 Å
Ca ×2 at 0.6667 0.3333 0.2500; neighbours 12 Eu at 4.03–4.05 Å
Eu ×6 at 0.3347 0.1673 0.7500; neighbours 4 Ca at 4.03–4.05 Å, 8 Eu at 4.04–4.07 Å
Volume 187.4 Å³ per formula unit, formation energy 0.011 eV/atom

NaCaEuFeO6
Space group F-43m (No. 216), 40 atoms in the conventional cell
Cell: a = 8.028 Å
Na ×4 at 0.7500 0.7500 0.2500; neighbours 12 O at 2.84 Å
Ca ×4 at 0.7500 0.7500 0.7500; neighbours 12 O at 2.84 Å
Eu ×4 at 0.5000 0.5000 0.0000; neighbours 6 O at 2.19 Å
Fe ×4 at 0.5000 0.0000 0.0000; neighbours 6 O at 1.82 Å
O ×24 at 0.2270 0.5000 0.0000; neighbours 1 Fe at 1.82 Å, 1 Eu at 2.19 Å, 2 Ca at 2.84 Å, 2 Na at 2.84 Å
Volume 129.4 Å³ per formula unit, formation energy -1.966 eV/atom

CaEuFeNbO6
Space group F-43m (No. 216), 40 atoms in the conventional cell
Cell: a = 7.867 Å
Ca ×4 at 0.2500 0.7500 0.7500; neighbours 12 O at 2.78 Å
Eu ×4 at 0.2500 0.7500 0.2500; neighbours 12 O at 2.78 Å
Nb ×4 at 0.5000 0.5000 0.0000; neighbours 6 O at 1.96 Å
Fe ×4 at 0.5000 0.0000 0.0000; neighbours 6 O at 1.97 Å
O ×24 at 0.7510 0.0000 0.0000; neighbours 1 Nb at 1.96 Å, 1 Fe at 1.97 Å, 2 Eu at 2.78 Å, 2 Ca at 2.78 Å
Volume 121.7 Å³ per formula unit, formation energy -2.849 eV/atom